# Crystal structures (calculated, machine-learned potential, ±0.05 eV/atom)

### FeHO2
Space group Cmc2_1 (No. 36), 16 atoms in the conventional cell
Cell: a = 3.048 Å, b = 12.453 Å, c = 3.862 Å
Fe ×4; neighbours 6 O at 1.97–2.07 Å
H ×4; neighbours 1 O at 0.99 Å
O ×4; neighbours 4 Fe at 1.97–2.07 Å
O ×4; neighbours 1 H at 0.99 Å, 2 Fe at 2.00 Å
Volume 36.6 Å³ per formula unit, formation energy -1.479 eV/atom

### FeHO2
Space group P1 (No. 1), 16 atoms in the conventional cell
Cell: a = 3.031 Å, b = 6.940 Å, c = 7.616 Å, α = 99.03 °, β = 100.15 °, γ = 102.61 °
Fe ×1; neighbours 6 O at 1.94–2.14 Å
Fe ×1; neighbours 5 O at 1.88–2.15 Å
Fe ×1; neighbours 6 O at 1.93–2.15 Å
Fe ×1; neighbours 6 O at 1.84–2.12 Å
H ×1; neighbours 1 O at 0.97 Å
H ×1; neighbours 1 O at 0.99 Å
H ×1; neighbours 1 O at 0.98 Å
H ×1; neighbours 1 O at 1.00 Å
O ×1; neighbours 1 H at 0.97 Å, 2 Fe at 2.06–2.14 Å
O ×1; neighbours 3 Fe at 1.90–2.04 Å
O ×1; neighbours 1 H at 0.99 Å, 3 Fe at 2.02–2.15 Å
O ×1; neighbours 1 H at 0.98 Å, 3 Fe at 2.05–2.12 Å
O ×1; neighbours 3 Fe at 1.94 Å
O ×1; neighbours 1 H at 1.00 Å, 3 Fe at 2.05–2.15 Å
O ×1; neighbours 3 Fe at 1.88–1.93 Å
O ×1; neighbours 3 Fe at 1.84–2.03 Å
Volume 37.7 Å³ per formula unit, formation energy -1.432 eV/atom